## Reaction energies between solids at 0 K (computed)

Al2Se3 + Ga2S3 → Al2S3 + Ga2Se3   -69 ± 30 kJ/mol
4 AlBr3 + 3 ZrO2 → 2 Al2O3 + 3 ZrBr4   -172 ± 40 kJ/mol
4 RbCl + HfO2 → 2 Rb2O + HfCl4   1215 ± 18 kJ/mol
3 BeS + Lu2O3 → 3 BeO + Lu2S3   -270 ± 20 kJ/mol
2 Nd2Se3 + 3 HfTe2 → 2 Nd2Te3 + 3 HfSe2   -8 ± 60 kJ/mol
2 MgO + ZrS2 → 2 MgS + ZrO2   -62 ± 15 kJ/mol
CaCl2 + ZnF2 → CaF2 + ZnCl2   -79 ± 4 kJ/mol
Li2S + CdSe → Li2Se + CdS   17 ± 14 kJ/mol
Cs2Se + MgI2 → 2 CsI + MgSe   -249 ± 17 kJ/mol
MgSe + ZnS → MgS + ZnSe   -19 ± 12 kJ/mol